## Crystal structures (computed, machine-learned potential, ±0.05 eV per atom)

Zn4Cu5Te3O18
Space group C2/c (No. 15), 120 atoms in the conventional cell
Cell: a = 14.738 Å, b = 8.661 Å, c = 10.397 Å, β = 95.25 °
Zn ×8; neighbours 5 O at 1.91–2.11 Å
Zn ×8; neighbours 4 O at 1.91–1.98 Å
Cu ×4; neighbours 6 O at 2.02–2.21 Å
Cu ×8; neighbours 6 O at 1.94–2.45 Å
Cu ×8; neighbours 6 O at 1.90–2.46 Å
Te ×4; neighbours 6 O at 1.90–1.93 Å
Te ×8; neighbours 6 O at 1.89–2.00 Å
O ×8; neighbours 1 Te at 1.89 Å, 2 Zn at 1.99–2.04 Å, 1 Cu at 2.45 Å
O ×8; neighbours 1 Te at 1.91 Å, 2 Cu at 1.94–2.04 Å
O ×8; neighbours 1 Zn at 1.91 Å, 2 Cu at 1.98–2.17 Å, 1 Te at 2.00 Å
O ×8; neighbours 1 Te at 1.90 Å, 2 Zn at 1.92–2.11 Å, 1 Cu at 2.21 Å
O ×8; neighbours 1 Te at 1.93 Å, 2 Cu at 2.01–2.28 Å, 1 Zn at 2.07 Å
O ×8; neighbours 1 Te at 1.90 Å, 1 Cu at 1.90 Å, 1 Zn at 1.91 Å
O ×8; neighbours 1 Te at 1.93 Å, 2 Cu at 2.02–2.07 Å
O ×8; neighbours 1 Te at 1.91 Å, 2 Zn at 1.98 Å, 1 Cu at 2.46 Å
O ×8; neighbours 1 Te at 1.93 Å, 3 Cu at 2.00–2.17 Å
Volume 330.4 Å³ per formula unit, formation energy -37.05 eV per formula unit

---

Ba4B2N4O
Space group Cmce (No. 64), 44 atoms in the conventional cell
Cell: a = 15.691 Å, b = 7.252 Å, c = 7.279 Å
Ba ×8; neighbours 1 O at 2.74 Å, 6 N at 2.91–3.28 Å
Ba ×8; neighbours 2 O at 2.63 Å, 6 N at 2.79–3.19 Å
B ×8; neighbours 2 N at 1.34 Å
N ×16; neighbours 1 B at 1.34 Å, 6 Ba at 2.79–3.28 Å
O ×4; neighbours 6 Ba at 2.63–2.74 Å
Volume 207.1 Å³ per formula unit, formation energy -16.17 eV per formula unit

---

Mg2LaV3S8
Space group R-3m (No. 166), 42 atoms in the conventional cell
Cell: a = 7.317 Å, c = 18.910 Å
La ×3; neighbours 6 S at 2.79 Å
Mg ×6; neighbours 4 S at 2.45–2.50 Å
V ×9; neighbours 6 S at 2.44–2.53 Å
S ×6; neighbours 1 Mg at 2.50 Å, 3 V at 2.53 Å
S ×18; neighbours 2 V at 2.44 Å, 1 Mg at 2.45 Å, 1 La at 2.79 Å
Volume 292.3 Å³ per formula unit, formation energy -19.38 eV per formula unit
Same arrangement of atoms: Li2Co3TiO8, Mg2DyTi3S8, Li2Cr3BiO8, Mg2Cr3InS8

---

Tl2Ba2MgZn2Mn3O10
Space group P1 (No. 1), 20 atoms in the conventional cell
Cell: a = 3.920 Å, b = 3.987 Å, c = 18.441 Å, α = 95.62 °, β = 90.13 °, γ = 90.00 °
Ba ×1; neighbours 9 O at 2.64–2.89 Å
Ba ×1; neighbours 10 O at 2.61–3.19 Å
Mg ×1; neighbours 3 O at 1.98 Å
Mn ×1; neighbours 5 O at 1.98–2.08 Å
Mn ×1; neighbours 5 O at 1.99 Å
Mn ×1; neighbours 5 O at 1.99–2.08 Å
Tl ×1; neighbours 3 O at 2.31–2.38 Å
Tl ×1; neighbours 1 O at 2.19 Å
Zn ×1; neighbours 5 O at 1.96–2.13 Å
Zn ×1; neighbours 5 O at 1.95–2.09 Å
O ×1; neighbours 2 Mn at 1.98 Å, 2 Zn at 2.12 Å, 2 Ba at 3.13–3.19 Å
O ×1; neighbours 1 Mg at 1.99 Å, 1 Mn at 2.08 Å, 4 Ba at 2.73–2.87 Å
O ×1; neighbours 2 Mn at 2.02 Å, 2 Zn at 2.10 Å, 2 Ba at 3.13 Å
O ×1; neighbours 2 Mg at 1.98 Å, 2 Ba at 2.61–3.13 Å
O ×1; neighbours 2 Mn at 2.02 Å, 2 Zn at 2.06 Å
O ×1; neighbours 1 Zn at 1.95 Å, 2 Mn at 2.00 Å, 2 Ba at 2.76 Å
O ×1; neighbours 1 Mn at 2.00 Å, 1 Tl at 2.31 Å, 4 Ba at 2.80 Å
O ×1; neighbours 3 Mn at 1.99–2.08 Å, 2 Ba at 2.88 Å
O ×1; neighbours 3 Tl at 2.19–2.38 Å, 1 Ba at 2.64 Å
O ×1; neighbours 3 Zn at 1.96–2.09 Å, 2 Mn at 1.99 Å
Volume 286.8 Å³ per formula unit, formation energy -37.90 eV per formula unit

---

K2Na4ZnSn2
Space group P2_1/c (No. 14), 36 atoms in the conventional cell
Cell: a = 11.484 Å, b = 9.853 Å, c = 11.326 Å, β = 119.47 °
K ×4; neighbours 4 Sn at 3.61–3.80 Å, 7 Na at 3.62–4.28 Å, 3 K at 3.72–4.63 Å, 1 Zn at 3.89 Å
K ×4; neighbours 1 Zn at 3.39 Å, 6 Na at 3.58–4.06 Å, 4 Sn at 3.66–4.01 Å, 4 K at 3.72–4.63 Å
Na ×4; neighbours 1 Zn at 3.05 Å, 3 Sn at 3.27–3.65 Å, 5 Na at 3.31–3.63 Å, 2 K at 3.75–3.92 Å
Na ×4; neighbours 2 Zn at 3.17–3.57 Å, 3 Sn at 3.29–3.47 Å, 2 Na at 3.42–3.97 Å, 6 K at 3.62–4.06 Å
Na ×4; neighbours 3 Sn at 3.26–3.39 Å, 5 Na at 3.37–3.97 Å, 3 K at 3.63–4.28 Å
Na ×4; neighbours 1 Zn at 3.10 Å, 3 Sn at 3.27–3.37 Å, 5 Na at 3.31–3.63 Å, 2 K at 3.58–3.82 Å
Zn ×4; neighbours 2 Sn at 2.56–2.59 Å, 4 Na at 3.05–3.57 Å, 2 K at 3.39–3.89 Å
Sn ×4; neighbours 1 Zn at 2.59 Å, 6 Na at 3.27–3.65 Å, 5 K at 3.61–4.01 Å
Sn ×4; neighbours 1 Zn at 2.56 Å, 6 Na at 3.26–3.46 Å, 3 K at 3.65–3.90 Å
Volume 279.0 Å³ per formula unit, formation energy -1.83 eV per formula unit

---

H6N2SO4
Space group P2_12_12_1 (No. 19), 52 atoms in the conventional cell
Cell: a = 5.561 Å, b = 8.151 Å, c = 8.928 Å
H ×4; neighbours 1 N at 1.05 Å
H ×4; neighbours 1 N at 1.04 Å
H ×4; neighbours 1 N at 1.04 Å
H ×4; neighbours 1 N at 1.03 Å
H ×4; neighbours 1 N at 1.03 Å
H ×4; neighbours 1 N at 1.04 Å
S ×4; neighbours 4 O at 1.46–1.50 Å
N ×4; neighbours 3 H at 1.04 Å, 1 N at 1.43 Å
N ×4; neighbours 3 H at 1.03 Å, 1 N at 1.43 Å
O ×4; neighbours 1 S at 1.50 Å
O ×4; neighbours 1 S at 1.47 Å
O ×4; neighbours 1 S at 1.46 Å
O ×4; neighbours 1 S at 1.48 Å
Volume 101.2 Å³ per formula unit, formation energy -10.91 eV per formula unit

---

Li6Ti9O20
Space group C2 (No. 5), 140 atoms in the conventional cell
Cell: a = 10.204 Å, b = 5.898 Å, c = 24.282 Å, β = 98.09 °
Li ×4; neighbours 4 O at 1.95–2.02 Å
Li ×4; neighbours 4 O at 1.99–2.00 Å
Li ×4; neighbours 4 O at 1.93–2.02 Å
Li ×4; neighbours 4 O at 1.95–2.00 Å
Li ×4; neighbours 4 O at 1.98 Å
Li ×2; neighbours 6 O at 2.09 Å
Li ×2; neighbours 6 O at 2.05–2.14 Å
Ti ×4; neighbours 6 O at 1.96–2.01 Å
Ti ×4; neighbours 6 O at 1.81–2.15 Å
Ti ×4; neighbours 6 O at 1.94–2.02 Å
Ti ×4; neighbours 6 O at 1.98–2.00 Å
Ti ×4; neighbours 6 O at 1.89–2.02 Å, 2 Ti at 2.89 Å
Ti ×4; neighbours 6 O at 1.89–2.02 Å, 2 Ti at 2.89 Å
Ti ×4; neighbours 6 O at 1.97–1.98 Å
Ti ×4; neighbours 6 O at 1.89–2.02 Å, 2 Ti at 2.89 Å
Ti ×4; neighbours 6 O at 1.78–2.14 Å
O ×4; neighbours 3 Ti at 1.94–2.15 Å, 1 Li at 2.01 Å
O ×4; neighbours 3 Ti at 1.98–2.00 Å, 1 Li at 2.02 Å
O ×4; neighbours 3 Ti at 1.97–2.02 Å, 1 Li at 1.99 Å
O ×4; neighbours 3 Ti at 1.96–2.08 Å, 1 Li at 1.99 Å
O ×4; neighbours 3 Ti at 1.99 Å, 1 Li at 2.00 Å
O ×4; neighbours 3 Ti at 1.97–2.02 Å, 1 Li at 1.98 Å
O ×4; neighbours 1 Li at 1.98 Å, 3 Ti at 1.98 Å
O ×4; neighbours 3 Ti at 1.97–2.02 Å, 1 Li at 1.99 Å
O ×4; neighbours 3 Ti at 1.97–2.02 Å, 1 Li at 1.99 Å
O ×4; neighbours 2 Ti at 1.89 Å, 2 Li at 1.95–2.09 Å
O ×4; neighbours 3 Ti at 1.97–1.99 Å, 1 Li at 2.02 Å
O ×4; neighbours 1 Li at 1.99 Å, 3 Ti at 1.99 Å
O ×4; neighbours 1 Li at 1.98 Å, 3 Ti at 1.98–2.01 Å
O ×4; neighbours 3 Ti at 1.99 Å, 1 Li at 2.00 Å
O ×4; neighbours 2 Ti at 1.90 Å, 2 Li at 1.95–2.09 Å
O ×4; neighbours 2 Ti at 1.89 Å, 2 Li at 1.95–2.09 Å
O ×4; neighbours 2 Ti at 1.78–2.14 Å, 2 Li at 1.93–2.06 Å
O ×4; neighbours 2 Ti at 1.86–1.93 Å, 2 Li at 1.95–2.05 Å
O ×4; neighbours 2 Ti at 1.81–2.01 Å, 2 Li at 1.96–2.14 Å
O ×4; neighbours 1 Li at 1.99 Å, 3 Ti at 1.99 Å
Volume 361.7 Å³ per formula unit, formation energy -106.96 eV per formula unit

---

K2CoCl4
Space group Cc (No. 9), 336 atoms in the conventional cell
Cell: a = 14.340 Å, b = 24.392 Å, c = 26.549 Å, β = 90.10 °
K: neighbours 6 to 8 Cl at 3.04–3.95 Å
Co: neighbours 4 Cl at 2.24–2.30 Å
Cl: neighbours 1 Co at 2.24–2.30 Å, 3 to 5 K at 3.04–3.95 Å
Volume 193.5 Å³ per formula unit, formation energy -12.42 eV per formula unit